# Relaxed crystal structures (calculated, ±5 kJ/mol per atom)

YbTl3
Space group Pm-3m (No. 221), 4 atoms in the conventional cell
Cell: a = 4.701 Å
Yb ×1 at 0.5000 0.5000 0.5000; neighbours 12 Tl at 3.32 Å
Tl ×3 at 0.5000 0.0000 0.0000; neighbours 4 Yb at 3.32 Å, 8 Tl at 3.32 Å
Volume 103.9 Å³ per formula unit, formation energy -136 kJ/mol
Same arrangement of atoms: Pt3Cd, ErPb3, Mg3Mo, Rb3Er

---

Nb2GeTe4
Space group P2_1/c (No. 14), 28 atoms in the conventional cell
Cell: a = 6.453 Å, b = 7.875 Å, c = 14.865 Å, β = 107.87 °
Nb ×4 at 0.8563 0.5357 0.2504; neighbours 2 Ge at 2.76–2.84 Å, 6 Te at 2.83–2.96 Å, 3 Nb at 2.87–3.52 Å
Nb ×4 at 0.6437 0.2849 0.7499; neighbours 2 Ge at 2.76–2.84 Å, 6 Te at 2.82–2.96 Å, 3 Nb at 2.87–3.52 Å
Ge ×4 at 0.2501 0.1246 0.7506; neighbours 4 Nb at 2.76–2.84 Å, 4 Te at 2.79 Å
Te ×4 at 0.6300 0.4895 0.3840; neighbours 1 Ge at 2.79 Å, 3 Nb at 2.83–2.96 Å, 1 Te at 3.30 Å
Te ×4 at 0.8698 0.2622 0.1164; neighbours 1 Ge at 2.79 Å, 3 Nb at 2.82–2.95 Å, 1 Te at 3.30 Å
Te ×4 at 0.5591 0.9892 0.3832; neighbours 1 Ge at 2.79 Å, 3 Nb at 2.83–2.95 Å, 1 Te at 3.30 Å
Te ×4 at 0.9422 0.7600 0.1162; neighbours 1 Ge at 2.79 Å, 3 Nb at 2.82–2.96 Å, 1 Te at 3.30 Å
Volume 179.7 Å³ per formula unit, formation energy -377 kJ/mol

---

Sr2CoReO6
Space group P2_1/c (No. 14), 20 atoms in the conventional cell
Cell: a = 5.573 Å, b = 5.539 Å, c = 9.628 Å, β = 125.40 °
Sr ×4 at 0.7522 0.5139 0.7503; neighbours 12 O at 2.54–3.07 Å
Co ×2 at 0.0000 0.0000 0.0000; neighbours 6 O at 2.05 Å
Re ×2 at 0.5000 0.5000 0.0000; neighbours 6 O at 1.91 Å
O ×4 at 0.7849 0.7207 0.0246; neighbours 1 Re at 1.91 Å, 1 Co at 2.05 Å, 4 Sr at 2.56–3.07 Å
O ×4 at 0.7432 0.2379 0.0241; neighbours 1 Re at 1.91 Å, 1 Co at 2.06 Å, 4 Sr at 2.56–3.07 Å
O ×4 at 0.3066 0.4967 0.7593; neighbours 1 Re at 1.91 Å, 1 Co at 2.05 Å, 4 Sr at 2.54–3.04 Å
Volume 121.1 Å³ per formula unit, formation energy -2255 kJ/mol

---

KMgMn16O32
Space group Pm (No. 6), 50 atoms in the conventional cell
Cell: a = 9.322 Å, b = 5.744 Å, c = 10.107 Å, β = 91.95 °
K ×1 at 0.5024 0.0000 0.4807; neighbours 11 O at 2.73–3.42 Å
Mg ×1 at 0.4795 0.5000 0.6541; neighbours 5 O at 2.03–2.05 Å
Mn ×1 at 0.1658 0.5000 0.6470; neighbours 6 O at 1.84–1.95 Å
Mn ×1 at 0.1733 0.0000 0.6429; neighbours 6 O at 1.89–2.03 Å
Mn ×1 at 0.3430 0.5000 0.1632; neighbours 6 O at 1.88–1.92 Å
Mn ×1 at 0.3415 0.0000 0.1614; neighbours 6 O at 1.88–1.93 Å
Mn ×1 at 0.6522 0.0000 0.8387; neighbours 6 O at 1.88–2.04 Å
Mn ×1 at 0.6694 0.5000 0.8509; neighbours 6 O at 1.82–1.99 Å
Mn ×1 at 0.8305 0.0000 0.3541; neighbours 6 O at 1.87–1.92 Å
Mn ×1 at 0.8284 0.5000 0.3558; neighbours 6 O at 1.88–1.92 Å
Mn ×2 at 0.6750 0.7490 0.1480; neighbours 6 O at 1.86–1.93 Å
Mn ×2 at 0.8397 0.7486 0.6611; neighbours 6 O at 1.87–1.95 Å
Mn ×2 at 0.1581 0.7493 0.3378; neighbours 6 O at 1.88–1.92 Å
Mn ×2 at 0.3220 0.7512 0.8589; neighbours 6 O at 1.87–1.98 Å
O ×2 at 0.9592 0.7495 0.3603; neighbours 3 Mn at 1.87 Å
O ×2 at 0.6906 0.7439 0.9646; neighbours 3 Mn at 1.82–1.97 Å
O ×2 at 0.3124 0.7495 0.0436; neighbours 3 Mn at 1.87–1.89 Å
O ×2 at 0.0387 0.7462 0.6412; neighbours 3 Mn at 1.84–1.92 Å
O ×1 at 0.4525 0.0000 0.8609; neighbours 3 Mn at 1.88 Å
O ×1 at 0.4583 0.5000 0.8558; neighbours 3 Mn at 1.92–1.97 Å, 1 Mg at 2.05 Å
O ×1 at 0.1927 0.0000 0.4574; neighbours 3 Mn at 1.89 Å, 1 K at 2.89 Å
O ×1 at 0.1904 0.5000 0.4590; neighbours 3 Mn at 1.90–1.92 Å
O ×1 at 0.8097 0.5000 0.5410; neighbours 3 Mn at 1.89 Å
O ×1 at 0.8076 0.0000 0.5409; neighbours 3 Mn at 1.90 Å, 1 K at 2.89 Å
O ×1 at 0.5433 0.5000 0.1464; neighbours 3 Mn at 1.88 Å
O ×1 at 0.5431 0.0000 0.1455; neighbours 3 Mn at 1.89 Å, 1 K at 3.42 Å
O ×1 at 0.8086 0.5000 0.1688; neighbours 3 Mn at 1.89 Å
O ×1 at 0.8087 0.0000 0.1671; neighbours 3 Mn at 1.89–1.91 Å
O ×1 at 0.8465 0.0000 0.7827; neighbours 3 Mn at 1.90–1.92 Å
O ×1 at 0.8562 0.5000 0.7872; neighbours 3 Mn at 1.88–1.92 Å
O ×1 at 0.1911 0.0000 0.8329; neighbours 3 Mn at 1.89–1.92 Å
O ×1 at 0.1894 0.5000 0.8362; neighbours 3 Mn at 1.91 Å
O ×1 at 0.1470 0.5000 0.2148; neighbours 3 Mn at 1.90–1.92 Å
O ×1 at 0.1466 0.0000 0.2141; neighbours 3 Mn at 1.91 Å
O ×2 at 0.3167 0.7346 0.6633; neighbours 3 Mn at 1.95–2.03 Å, 1 Mg at 2.03 Å, 1 K at 2.99 Å
O ×2 at 0.3549 0.7513 0.2889; neighbours 3 Mn at 1.92 Å, 1 K at 2.74 Å
O ×2 at 0.6936 0.7513 0.3390; neighbours 3 Mn at 1.92 Å, 1 K at 2.73 Å
O ×2 at 0.6383 0.7308 0.7066; neighbours 3 Mn at 1.95–2.04 Å, 1 Mg at 2.04 Å, 1 K at 3.00 Å
Volume 540.9 Å³ per formula unit, formation energy -9228 kJ/mol

---

Na4Sc3InSi8O24
Space group P2 (No. 3), 40 atoms in the conventional cell
Cell: a = 5.341 Å, b = 9.029 Å, c = 9.691 Å, β = 104.40 °
Na ×1 at 0.0000 0.8044 0.0000; neighbours 8 O at 2.38–2.88 Å
Na ×1 at 0.5000 0.3007 0.5000; neighbours 8 O at 2.39–2.93 Å
Na ×1 at 0.5000 0.1974 0.0000; neighbours 8 O at 2.38–2.89 Å
Na ×1 at 0.0000 0.6979 0.5000; neighbours 8 O at 2.38–2.92 Å
Sc ×1 at 0.5000 0.8959 0.5000; neighbours 6 O at 2.01–2.17 Å
Sc ×1 at 0.5000 0.6056 0.0000; neighbours 6 O at 2.01–2.18 Å
Sc ×1 at 0.0000 0.1029 0.5000; neighbours 6 O at 2.01–2.18 Å
In ×1 at 0.0000 0.3969 0.0000; neighbours 6 O at 2.07–2.21 Å
Si ×2 at 0.7946 0.0867 0.7906; neighbours 4 O at 1.59–1.65 Å
Si ×2 at 0.2944 0.5872 0.2921; neighbours 4 O at 1.59–1.65 Å
Si ×2 at 0.7047 0.9129 0.2086; neighbours 4 O at 1.59–1.65 Å
Si ×2 at 0.2068 0.4123 0.7081; neighbours 4 O at 1.59–1.65 Å
O ×2 at 0.7880 0.2482 0.8544; neighbours 1 Si at 1.59 Å, 1 In at 2.07 Å, 1 Na at 2.38 Å
O ×2 at 0.2999 0.7478 0.3605; neighbours 1 Si at 1.59 Å, 1 Sc at 2.01 Å, 1 Na at 2.38 Å
O ×2 at 0.7021 0.7523 0.1404; neighbours 1 Si at 1.59 Å, 1 Sc at 2.01 Å, 1 Na at 2.38 Å
O ×2 at 0.1989 0.2515 0.6397; neighbours 1 Si at 1.59 Å, 1 Sc at 2.01 Å, 1 Na at 2.39 Å
O ×2 at 0.7219 0.0770 0.6179; neighbours 1 Si at 1.62 Å, 2 Sc at 2.10–2.17 Å, 1 Na at 2.47 Å
O ×2 at 0.2227 0.5822 0.1191; neighbours 1 Si at 1.63 Å, 1 Sc at 2.10 Å, 1 In at 2.21 Å, 1 Na at 2.47 Å
O ×2 at 0.7782 0.9209 0.3814; neighbours 1 Si at 1.62 Å, 2 Sc at 2.11–2.18 Å, 1 Na at 2.47 Å
O ×2 at 0.2852 0.4211 0.8809; neighbours 1 Si at 1.62 Å, 1 In at 2.14 Å, 1 Sc at 2.18 Å, 1 Na at 2.46 Å
O ×2 at 0.0807 0.0098 0.8504; neighbours 2 Si at 1.65 Å, 2 Na at 2.46–2.89 Å
O ×2 at 0.5772 0.5069 0.3513; neighbours 2 Si at 1.64 Å, 2 Na at 2.45–2.92 Å
O ×2 at 0.4189 0.9898 0.1498; neighbours 2 Si at 1.64 Å, 2 Na at 2.47–2.88 Å
O ×2 at 0.9236 0.4926 0.6506; neighbours 2 Si at 1.64 Å, 2 Na at 2.46–2.93 Å
Volume 452.6 Å³ per formula unit, formation energy -12248 kJ/mol

---

HoMnSn2
Space group Pbam (No. 55), 48 atoms in the conventional cell
Cell: a = 10.393 Å, b = 11.424 Å, c = 8.901 Å
Ho ×8 at 0.3310 0.9526 0.2457; neighbours 8 Sn at 3.06–3.29 Å, 4 Mn at 3.42–3.55 Å, 5 Ho at 3.68–4.53 Å
Ho ×4 at 0.3360 0.6798 0.0000; neighbours 7 Sn at 3.02–3.28 Å, 6 Mn at 3.43–3.52 Å, 4 Ho at 3.81 Å
Mn ×8 at 0.0852 0.7542 0.2477; neighbours 6 Sn at 2.72–2.88 Å, 1 Mn at 2.94 Å, 5 Ho at 3.42–3.55 Å
Mn ×4 at 0.0000 0.0000 0.2423; neighbours 6 Sn at 2.81–2.85 Å, 2 Mn at 2.94 Å, 4 Ho at 3.43–3.48 Å
Sn ×8 at 0.3325 0.6809 0.3396; neighbours 3 Mn at 2.82–2.85 Å, 4 Sn at 2.86–3.47 Å, 3 Ho at 3.02–3.22 Å
Sn ×4 at 0.0377 0.6236 0.5000; neighbours 2 Mn at 2.74 Å, 6 Sn at 2.93–3.44 Å, 4 Ho at 3.24–3.29 Å
Sn ×4 at 0.0410 0.6201 0.0000; neighbours 2 Mn at 2.72 Å, 2 Sn at 2.87–3.33 Å, 6 Ho at 3.13–3.20 Å
Sn ×4 at 0.1272 0.9066 0.5000; neighbours 4 Mn at 2.85–2.88 Å, 2 Ho at 3.14 Å, 4 Sn at 3.36–3.47 Å
Sn ×4 at 0.1331 0.8996 0.0000; neighbours 4 Mn at 2.80 Å, 5 Ho at 3.06–3.28 Å, 1 Sn at 3.33 Å
Volume 88.1 Å³ per formula unit, formation energy -207 kJ/mol

---

# Crystal structures of LiSr2YbUO6 (±7 kJ/mol)

A) P1, 164.9 Å³ per formula unit, energy above the lowest 0.0 kJ/mol
   Sr: 6 O at 2.43–2.91 Å
   Li: 3 O at 1.81–1.86 Å
   Yb: 6 O at 2.17–2.33 Å
   U: 6 O at 2.20–2.32 Å
   O: 1 U at 2.20–2.32 Å, 1 Yb at 2.17–2.33 Å, 2 Sr at 2.43–2.91 Å, 0 to 1 Li at 1.81–1.86 Å

B) R3m, 173.4 Å³ per formula unit, energy above the lowest 159.8 kJ/mol
   Sr: 9 O at 2.45–3.23 Å
   Li: 3 O at 1.96 Å
   Yb: 6 O at 2.14–2.31 Å
   U: 6 O at 2.16–2.31 Å
   O: 0 to 1 Li at 1.96 Å, 1 Yb at 2.14–2.31 Å, 1 U at 2.16–2.31 Å, 3 Sr at 2.45–3.23 Å

---

# Relaxed crystal structure (±0.04 eV per atom)

### LiSr2YbUO6
Space group P1 (No. 1), 11 atoms in the conventional cell
Cell: a = 6.038 Å, b = 6.065 Å, c = 6.184 Å, α = 118.35 °, β = 90.00 °, γ = 119.61 °
Sr ×1 at 0.3137 0.5857 0.8744; neighbours 6 O at 2.43–2.85 Å
Sr ×1 at 0.7137 0.4161 0.1684; neighbours 6 O at 2.48–2.91 Å
Li ×1 at 0.9461 0.0392 0.4411; neighbours 3 O at 1.81–1.86 Å
Yb ×1 at 0.4849 0.9955 0.5096; neighbours 6 O at 2.17–2.33 Å
U ×1 at 0.0038 0.9874 0.9794; neighbours 6 O at 2.20–2.32 Å
O ×1 at 0.3308 0.4891 0.2258; neighbours 1 U at 2.27 Å, 1 Yb at 2.33 Å, 2 Sr at 2.52–2.56 Å
O ×1 at 0.6681 0.4963 0.7677; neighbours 1 U at 2.24 Å, 1 Yb at 2.25 Å, 2 Sr at 2.47–2.78 Å
O ×1 at 0.3048 0.9390 0.7985; neighbours 1 Yb at 2.17 Å, 1 U at 2.20 Å, 2 Sr at 2.43–2.52 Å
O ×1 at 0.7344 0.0535 0.2359; neighbours 1 Li at 1.86 Å, 1 Yb at 2.30 Å, 1 U at 2.32 Å, 2 Sr at 2.48–2.52 Å
O ×1 at 0.8609 0.1000 0.7353; neighbours 1 Li at 1.81 Å, 1 U at 2.25 Å, 1 Yb at 2.29 Å, 2 Sr at 2.55–2.91 Å
O ×1 at 0.1387 0.8980 0.2638; neighbours 1 Li at 1.84 Å, 1 Yb at 2.23 Å, 1 U at 2.32 Å, 2 Sr at 2.53–2.85 Å
Volume 164.9 Å³ per formula unit, formation energy -34.92 eV per formula unit